# Crystal structures of NaBaCeNbO6 (calculated, machine-learned potential, ±6 kJ/mol)

A) Pnnn, 144.0 Å³ per formula unit, energy above the lowest 0.0 kJ/mol
   Ba: 12 O at 2.68–3.31 Å
   Na: 4 to 8 O at 2.57–3.03 Å
   Ce: 6 O at 2.22–2.24 Å
   Nb: 6 O at 1.99 Å
   O: 1 Nb at 1.99 Å, 1 Ce at 2.22–2.24 Å, 1 Na at 2.57–3.03 Å, 2 Ba at 2.68–3.31 Å
B) F-43m, 147.6 Å³ per formula unit, energy above the lowest 15.4 kJ/mol
   Ba: 12 O at 2.97 Å
   Na: 12 O at 2.97 Å
   Ce: 6 O at 2.21 Å
   Nb: 6 O at 1.98 Å
   O: 1 Nb at 1.98 Å, 1 Ce at 2.21 Å, 2 Ba at 2.97 Å, 2 Na at 2.97 Å

# Relaxed crystal structure (±3 kJ/mol per atom)

Ce3NbS3O4
Space group Pbam (No. 55), 44 atoms in the conventional cell
Cell: a = 7.007 Å, b = 14.502 Å, c = 7.572 Å
Ce ×8 at 0.7148 0.1578 0.2522; neighbours 3 O at 2.34–2.50 Å, 5 S at 2.90–3.04 Å
Ce ×4 at 0.7177 0.9197 0.0000; neighbours 4 O at 2.31–2.45 Å, 4 S at 2.94–3.17 Å
Nb ×4 at 0.7528 0.4310 0.5000; neighbours 3 O at 1.86–1.88 Å, 3 S at 2.55–2.74 Å
S ×4 at 0.5000 0.5000 0.7427; neighbours 2 Nb at 2.74 Å, 4 Ce at 3.01–3.04 Å
S ×4 at 0.9708 0.7925 0.5000; neighbours 1 Nb at 2.55 Å, 4 Ce at 2.98–3.00 Å
S ×4 at 0.5075 0.7265 0.0000; neighbours 6 Ce at 2.90–3.17 Å
O ×8 at 0.6257 0.8864 0.7004; neighbours 1 Nb at 1.86 Å, 2 Ce at 2.41–2.50 Å
O ×4 at 0.8686 0.5731 0.0000; neighbours 4 Ce at 2.31–2.45 Å
O ×4 at 0.3191 0.9436 0.5000; neighbours 1 Nb at 1.88 Å, 2 Ce at 2.40 Å
Volume 192.4 Å³ per formula unit, formation energy -3193 kJ/mol

# Crystal structures of KCeSnNbO6 (±7 meV/atom)

a) F-43m, 146.2 Å³ per formula unit, relative energy 11 meV/atom
   K: 12 O at 2.96 Å
   Ce: 6 O at 2.21 Å
   Nb: 6 O at 1.98 Å
   O: 1 Nb at 1.98 Å, 1 Ce at 2.21 Å, 2 K at 2.96 Å

b) P4_2/mmc, 146.3 Å³ per formula unit, relative energy 0 meV/atom
   K: 12 O at 2.96–3.01 Å
   Ce: 6 O at 2.20 Å
   Nb: 6 O at 1.97 Å
   Sn: 8 O at 2.90 Å
   O: 1 Nb at 1.97 Å, 1 Ce at 2.20 Å, 2 K at 2.96 Å
   O: 1 Nb at 1.98 Å, 1 Ce at 2.21 Å, 2 Sn at 2.90 Å, 2 K at 3.01 Å

# Crystal structures of CeNb3O9 (±2 kcal/mol)

A) P-1, 178.3 Å³ per formula unit, relative energy 0.3 kcal/mol
   Ce: 12 O at 2.39–3.13 Å
   Nb: 6 O at 1.82–2.20 Å
   O: 2 Nb at 1.82–2.20 Å, 0 to 3 Ce at 2.39–3.13 Å
B) C2, 178.2 Å³ per formula unit, relative energy 0.0 kcal/mol
   Ce: 12 O at 2.44–3.21 Å
   Nb: 6 O at 1.82–2.19 Å
   O: 2 Nb at 1.82–2.19 Å, 0 to 3 Ce at 2.44–3.21 Å

# Crystal structures of BaCaCeNbO6 (±1.5 kcal/mol)

a) F-43m, 155.3 Å³ per formula unit, energy above the lowest 32.2 kcal/mol; a = 8.532 Å
   Ba: 12 O at 3.02 Å
   Ca: 12 O at 3.02 Å
   Ce: 6 O at 2.29 Å
   Nb: 6 O at 1.98 Å
   O: 1 Nb at 1.98 Å, 1 Ce at 2.29 Å, 2 Ca at 3.02 Å, 2 Ba at 3.02 Å
b) P1, 147.8 Å³ per formula unit, energy above the lowest 0.0 kcal/mol; a = 8.388 Å, b = 8.389 Å, c = 8.401 Å, α = 90.5 °, β = 90.6 °, γ = 90.2 °
   Ba: 11 to 12 O at 2.58–3.63 Å
   Ca: 6 to 8 O at 2.35–3.15 Å
   Ce: 6 O at 2.27–2.46 Å
   Nb: 6 O at 1.94–2.11 Å
   O: 1 Nb at 1.94–2.11 Å, 1 Ce at 2.27–2.46 Å, 0 to 3 Ba at 2.58–3.63 Å, 0 to 2 Ca at 2.35–3.15 Å
c) P-1, 148.2 Å³ per formula unit, energy above the lowest 2.6 kcal/mol; a = 5.903 Å, b = 5.917 Å, c = 8.486 Å, α = 90.2 °, β = 90.1 °, γ = 90.1 °
   Ba: 10 O at 2.63–3.21 Å
   Ca: 6 O at 2.36–3.06 Å
   Ce: 6 O at 2.31–2.39 Å
   Nb: 6 O at 1.97–2.02 Å
   O: 1 Nb at 1.97–2.02 Å, 0 to 2 Ca at 2.36–3.06 Å, 1 Ce at 2.31–2.39 Å, 1 to 2 Ba at 2.63–3.21 Å

# Crystal structures of Ce2Nd2O7 (±7 kJ/mol)

1) P1, 163.4 Å³ per formula unit, energy above the lowest 0.5 kJ/mol; a = 9.427 Å, b = 9.433 Å, c = 9.506 Å, α = 110.0 °, β = 109.2 °, γ = 108.9 °
   Ce: 7 to 8 O at 2.19–2.60 Å
   Nd: 5 to 7 O at 2.19–2.53 Å
   O: 0 to 3 Nd at 2.19–2.53 Å, 1 to 4 Ce at 2.19–2.60 Å
2) Pmma, 161.6 Å³ per formula unit, energy above the lowest 0.0 kJ/mol; a = 7.775 Å, b = 3.771 Å, c = 11.019 Å
   Ce: 8 O at 2.28–2.60 Å
   Nd: 6 O at 2.25–2.37 Å
   O: 0 to 3 Nd at 2.25–2.37 Å, 1 to 4 Ce at 2.28–2.60 Å
3) Fd-3m, 165.2 Å³ per formula unit, energy above the lowest 0.9 kJ/mol; a = 10.974 Å
   Ce: 6 O at 2.22 Å
   Nd: 8 O at 2.38–2.56 Å
   O: 0 to 2 Ce at 2.22 Å, 2 to 4 Nd at 2.38–2.56 Å